Relaxed crystal structure (calculated, ±0.03 eV per atom)

Sr2MgSi2O7
Space group P2_1/c (No. 14), 48 atoms in the conventional cell
Cell: a = 9.421 Å, b = 7.888 Å, c = 10.235 Å, β = 122.66 °
Sr ×4 at 0.4302 0.4598 0.6979; neighbours 8 O at 2.52–3.17 Å
Sr ×4 at 0.9278 0.2685 0.4737; neighbours 8 O at 2.44–3.06 Å
Mg ×4 at 0.2222 0.1132 0.3845; neighbours 4 O at 1.93–1.96 Å
Si ×4 at 0.3816 0.7243 0.9180; neighbours 4 O at 1.61–1.68 Å
Si ×4 at 0.1519 0.0371 0.7879; neighbours 4 O at 1.61–1.68 Å
O ×4 at 0.1838 0.2829 0.2329; neighbours 1 Si at 1.61 Å, 1 Mg at 1.93 Å, 2 Sr at 2.47–3.17 Å
O ×4 at 0.0123 0.4515 0.8610; neighbours 1 Si at 1.62 Å, 1 Mg at 1.93 Å, 2 Sr at 2.44–2.90 Å
O ×4 at 0.3179 0.9141 0.8314; neighbours 2 Si at 1.68 Å, 2 Sr at 2.57–3.06 Å
O ×4 at 0.8586 0.9498 0.0598; neighbours 1 Si at 1.62 Å, 3 Sr at 2.57–2.64 Å
O ×4 at 0.2549 0.9132 0.2907; neighbours 1 Si at 1.62 Å, 1 Mg at 1.96 Å, 2 Sr at 2.52–2.56 Å
O ×4 at 0.5622 0.6911 0.9375; neighbours 1 Si at 1.62 Å, 1 Mg at 1.96 Å, 2 Sr at 2.55–2.76 Å
O ×4 at 0.3760 0.7275 0.0720; neighbours 1 Si at 1.61 Å, 3 Sr at 2.53–2.70 Å
Volume 160.1 Å³ per formula unit, formation energy -40.41 eV per formula unit

Relaxed crystal structures (±0.7 kcal/mol per atom)

Sr2MgV2Si4O14
Space group P1 (No. 1), 23 atoms in the conventional cell
Cell: a = 5.417 Å, b = 7.305 Å, c = 7.928 Å, α = 102.31 °, β = 109.12 °, γ = 93.02 °
Sr ×1 at 0.1734 0.3145 0.3714; neighbours 9 O at 2.40–3.08 Å
Sr ×1 at 0.8540 0.6727 0.6977; neighbours 9 O at 2.27–3.06 Å
Mg ×1 at 0.7241 0.9287 0.4524; neighbours 5 O at 1.99–2.09 Å
V ×1 at 0.8691 0.2514 0.8185; neighbours 4 O at 1.67–2.09 Å
V ×1 at 0.1241 0.8009 0.2423; neighbours 5 O at 1.72–2.23 Å
Si ×1 at 0.3888 0.4953 0.8012; neighbours 4 O at 1.59–1.66 Å
Si ×1 at 0.6335 0.5344 0.2318; neighbours 4 O at 1.59–1.64 Å
Si ×1 at 0.5650 0.0908 0.1752; neighbours 4 O at 1.60–1.65 Å
Si ×1 at 0.3849 0.9299 0.7467; neighbours 4 O at 1.59–1.66 Å
O ×1 at 0.6126 0.3209 0.2654; neighbours 2 Si at 1.64 Å, 2 Sr at 2.77–2.88 Å
O ×1 at 0.3905 0.7044 0.7517; neighbours 2 Si at 1.66 Å, 2 Sr at 2.70–2.78 Å
O ×1 at 0.5111 0.5194 0.0171; neighbours 2 Si at 1.59 Å
O ×1 at 0.4379 0.0481 0.9561; neighbours 2 Si at 1.60–1.62 Å
O ×1 at 0.0901 0.3904 0.7045; neighbours 1 Si at 1.61 Å, 1 V at 2.06 Å, 2 Sr at 2.48–2.77 Å
O ×1 at 0.4861 0.6679 0.3496; neighbours 1 Si at 1.63 Å, 1 Mg at 2.08 Å, 1 V at 2.23 Å, 2 Sr at 2.82–3.08 Å
O ×1 at 0.8388 0.0078 0.2579; neighbours 1 Si at 1.62 Å, 1 Mg at 2.02 Å, 1 V at 2.23 Å, 1 Sr at 2.60 Å
O ×1 at 0.6314 0.9909 0.6861; neighbours 1 Si at 1.63 Å, 1 Mg at 2.04 Å, 1 V at 2.09 Å, 1 Sr at 2.68 Å
O ×1 at 0.0280 0.7151 0.0071; neighbours 1 V at 1.72 Å, 1 Sr at 2.27 Å
O ×1 at 0.0093 0.2645 0.0431; neighbours 1 V at 1.67 Å, 1 Sr at 2.40 Å
O ×1 at 0.3924 0.0239 0.2909; neighbours 1 Si at 1.63 Å, 1 V at 2.01 Å, 1 Mg at 2.09 Å, 1 Sr at 2.55 Å
O ×1 at 0.0985 0.9450 0.6140; neighbours 1 Si at 1.59 Å, 1 Mg at 1.99 Å, 1 Sr at 2.65 Å
O ×1 at 0.5694 0.3892 0.6951; neighbours 1 Si at 1.61 Å, 1 V at 2.04 Å, 2 Sr at 2.51–2.68 Å
O ×1 at 0.9412 0.6143 0.3284; neighbours 1 Si at 1.61 Å, 1 V at 2.00 Å, 2 Sr at 2.61–3.06 Å
Volume 287.0 Å³ per formula unit, formation energy -1574 kcal/mol

---

Sr2MgV2Si4O14
Space group C2 (No. 5), 46 atoms in the conventional cell
Cell: a = 14.441 Å, b = 5.439 Å, c = 7.175 Å, β = 93.19 °
Sr ×4 at 0.6966 0.5028 0.2685; neighbours 11 O at 2.61–3.34 Å
Mg ×2 at 0.5000 0.6265 0.0000; neighbours 5 O at 1.90–2.19 Å
V ×4 at 0.8847 0.9885 0.2643; neighbours 5 O at 1.80–2.12 Å
Si ×4 at 0.8879 0.5172 0.9701; neighbours 4 O at 1.59–1.64 Å
Si ×4 at 0.6092 0.9981 0.4757; neighbours 4 O at 1.60–1.66 Å
O ×4 at 0.6385 0.0069 0.2554; neighbours 2 Si at 1.64–1.66 Å, 2 Sr at 2.82–2.87 Å
O ×2 at 0.0000 0.5291 0.0000; neighbours 2 Si at 1.62 Å, 1 Mg at 2.19 Å
O ×2 at 0.0000 0.5005 0.5000; neighbours 2 Si at 1.60 Å
O ×4 at 0.8384 0.7476 0.0583; neighbours 1 Si at 1.59 Å, 1 V at 2.06 Å, 2 Sr at 2.75–2.93 Å
O ×4 at 0.6556 0.7517 0.5643; neighbours 1 Si at 1.61 Å, 1 V at 2.00 Å, 2 Sr at 2.61–2.75 Å
O ×4 at 0.9915 0.9926 0.7555; neighbours 1 V at 1.80 Å, 1 Mg at 1.90 Å, 1 Sr at 2.71 Å
O ×4 at 0.6592 0.2393 0.5604; neighbours 1 Si at 1.60 Å, 1 V at 1.98 Å, 2 Sr at 2.62–2.69 Å
O ×4 at 0.8667 0.2428 0.0406; neighbours 1 Si at 1.61 Å, 1 Mg at 2.06 Å, 1 V at 2.12 Å, 2 Sr at 2.69–3.34 Å
Volume 281.3 Å³ per formula unit, formation energy -1604 kcal/mol

---

Sr2MgV2Si4O14
Space group P1 (No. 1), 23 atoms in the conventional cell
Cell: a = 5.426 Å, b = 7.058 Å, c = 7.742 Å, α = 89.85 °, β = 70.20 °, γ = 89.51 °
Sr ×1 at 0.2190 0.2509 0.5700; neighbours 11 O at 2.54–3.05 Å
Sr ×1 at 0.8136 0.7609 0.3921; neighbours 11 O at 2.38–2.89 Å
Mg ×1 at 0.2015 0.7626 0.6431; neighbours 5 O at 1.93–2.51 Å
V ×1 at 0.8960 0.2525 0.1955; neighbours 5 O at 1.61–2.03 Å
V ×1 at 0.8437 0.7020 0.9644; neighbours 4 O at 1.72–2.28 Å
Si ×1 at 0.3736 0.5278 0.2138; neighbours 4 O at 1.60–1.70 Å
Si ×1 at 0.6026 0.4798 0.7705; neighbours 4 O at 1.58–1.65 Å
Si ×1 at 0.6382 0.0211 0.7562; neighbours 4 O at 1.59–1.65 Å
Si ×1 at 0.4052 0.9659 0.1908; neighbours 4 O at 1.59–1.71 Å
O ×1 at 0.6363 0.2519 0.7522; neighbours 2 Si at 1.62 Å, 2 Sr at 2.99–3.05 Å
O ×1 at 0.3574 0.7509 0.2984; neighbours 2 Si at 1.70 Å, 1 Mg at 2.51 Å, 2 Sr at 2.79–2.81 Å
O ×1 at 0.5037 0.5323 0.9905; neighbours 2 Si at 1.63 Å, 1 V at 2.16 Å
O ×1 at 0.5524 0.9371 0.9677; neighbours 2 Si at 1.65 Å, 1 V at 2.28 Å
O ×1 at 0.5886 0.4289 0.2868; neighbours 1 Si at 1.61 Å, 1 V at 2.00 Å, 2 Sr at 2.73–2.89 Å
O ×1 at 0.8878 0.5782 0.6984; neighbours 1 Si at 1.62 Å, 1 Mg at 2.08 Å, 1 V at 2.18 Å, 2 Sr at 2.84–2.88 Å
O ×1 at 0.4491 0.9550 0.6499; neighbours 1 Si at 1.59 Å, 1 Mg at 1.93 Å, 2 Sr at 2.60–2.66 Å
O ×1 at 0.1308 0.0737 0.2644; neighbours 1 Si at 1.59 Å, 1 V at 1.98 Å, 2 Sr at 2.78–2.86 Å
O ×1 at 0.0645 0.7487 0.0738; neighbours 1 V at 1.72 Å, 1 Sr at 2.38 Å
O ×1 at 0.0094 0.2684 0.9756; neighbours 1 V at 1.61 Å, 1 Sr at 2.96 Å
O ×1 at 0.9348 0.9574 0.6488; neighbours 1 Si at 1.60 Å, 1 Mg at 1.98 Å, 2 Sr at 2.54–2.69 Å
O ×1 at 0.6196 0.0572 0.2679; neighbours 1 Si at 1.62 Å, 1 V at 1.98 Å, 2 Sr at 2.65–2.93 Å
O ×1 at 0.0879 0.4390 0.3037; neighbours 1 Si at 1.60 Å, 1 V at 2.03 Å, 2 Sr at 2.67–2.74 Å
O ×1 at 0.4217 0.5480 0.6589; neighbours 1 Si at 1.58 Å, 1 Mg at 1.95 Å, 2 Sr at 2.58–2.85 Å
Volume 279.0 Å³ per formula unit, formation energy -1547 kcal/mol